## Relaxed crystal structures (computed, machine-learned potential, ±1.2 kcal/mol per atom)

### NiPr4S7
Space group P2_1 (No. 4), 24 atoms in the conventional cell
Cell: a = 9.533 Å, b = 6.769 Å, c = 9.662 Å, β = 118.43 °
Pr ×2 at 0.3697 0.1706 0.6309
Pr ×2 at 0.3752 0.2005 0.1626
Pr ×2 at 0.8386 0.1945 0.6180
Pr ×2 at 0.8009 0.2387 0.1707
Ni ×2 at 0.9993 0.0479 0.0002
S ×2 at 0.5201 0.3722 0.4707
S ×2 at 0.9120 0.4823 0.4473
S ×2 at 0.5332 0.4990 0.0778
S ×2 at 0.3247 0.5414 0.6790
S ×2 at 0.1140 0.3265 0.8846
S ×2 at 0.7683 0.3126 0.8721
S ×2 at 0.1138 0.3099 0.2239
Volume 274.2 Å³ per formula unit, formation energy −544 kcal/mol

### PrNi2Sb2
Space group I4/mmm (No. 139), 10 atoms in the conventional cell
Cell: a = 4.323 Å, c = 10.564 Å
Pr ×2 at 0.5000 0.5000 0.5000
Ni ×4 at 0.0000 0.5000 0.7500
Sb ×4 at 0.5000 0.5000 0.8652
Volume 98.7 Å³ per formula unit, formation energy −85 kcal/mol
Same arrangement of atoms: ThTc2Si2, CeFe2Ge2, HoOs2Si2, NdCu2Ge2

### PrNiSb3
Space group Pbcm (No. 57), 60 atoms in the conventional cell
Cell: a = 12.528 Å, b = 6.170 Å, c = 18.289 Å
Pr ×8 at 0.7005 0.0253 0.0835
Pr ×4 at 0.6938 0.5546 0.2500
Ni ×8 at 0.0984 0.8290 0.1760
Ni ×4 at 0.8978 0.7500 0.0000
Sb ×8 at 0.2254 0.4751 0.9159
Sb ×4 at 0.7795 0.4483 0.7500
Sb ×8 at 0.5030 0.2091 0.8341
Sb ×8 at 0.9733 0.0421 0.0865
Sb ×4 at 0.9405 0.6877 0.2500
Sb ×4 at 0.4963 0.2500 0.5000
Volume 117.8 Å³ per formula unit, formation energy −87 kcal/mol

### PrNiSi2
Space group Cmcm (No. 63), 16 atoms in the conventional cell
Cell: a = 4.135 Å, b = 16.394 Å, c = 4.041 Å
Pr ×4 at 0.0000 0.3929 0.2500
Si ×4 at 0.5000 0.2496 0.2500
Si ×4 at 0.5000 0.4592 0.7500
Ni ×4 at 0.5000 0.3189 0.7500
Volume 68.5 Å³ per formula unit, formation energy −79 kcal/mol

### Pr3NiSi3
Space group Imm2 (No. 44), 14 atoms in the conventional cell
Cell: a = 4.022 Å, b = 4.280 Å, c = 17.903 Å
Pr ×2 at 0.5000 0.0000 0.4994
Pr ×2 at 0.5000 0.5000 0.1849
Pr ×2 at 0.0000 0.0000 0.3187
Si ×2 at 0.5000 0.5000 0.3656
Si ×2 at 0.0000 0.0000 0.1397
Si ×2 at 0.5000 0.0000 0.0589
Ni ×2 at 0.0000 0.5000 0.4329
Volume 154.1 Å³ per formula unit, formation energy −128 kcal/mol

### Pr6Ni2Si3
Space group Pm (No. 6), 22 atoms in the conventional cell
Cell: a = 11.640 Å, b = 4.323 Å, c = 11.763 Å, β = 117.09 °
Pr ×1 at 0.2484 0.5000 0.2660
Pr ×1 at 0.0040 0.5000 0.7880
Pr ×1 at 0.7656 0.5000 0.9678
Pr ×1 at 0.7449 0.0000 0.7188
Pr ×1 at 0.9925 0.0000 0.2212
Pr ×1 at 0.2309 0.0000 0.0299
Pr ×1 at 0.3737 0.5000 0.8707
Pr ×1 at 0.4804 0.5000 0.6201
Pr ×1 at 0.1331 0.5000 0.5257
Pr ×1 at 0.6280 0.0000 0.1294
Pr ×1 at 0.5216 0.0000 0.3804
Pr ×1 at 0.8665 0.0000 0.4751
Si ×1 at 0.3299 0.0000 0.6752
Si ×1 at 0.6742 0.5000 0.3271
Si ×1 at 0.4465 0.5000 0.1602
Si ×1 at 0.2834 0.0000 0.4530
Si ×1 at 0.1555 0.0000 0.7319
Si ×1 at 0.5523 0.0000 0.8382
Ni ×1 at 0.9499 0.0000 0.9528
Ni ×1 at 0.0368 0.5000 0.0448
Ni ×1 at 0.7330 0.5000 0.5505
Ni ×1 at 0.8490 0.5000 0.2733
Volume 263.5 Å³ per formula unit, formation energy −139 kcal/mol